# Relaxed crystal structure (calculated, machine-learned potential, ±0.7 kcal/mol per atom)

### LiCoPO4
Space group P-1 (No. 2), 28 atoms in the conventional cell
Cell: a = 5.109 Å, b = 7.717 Å, c = 8.626 Å, α = 87.61 °, β = 87.24 °, γ = 77.83 °
Li ×2 at 0.8637 0.0303 0.3459; neighbours 4 O at 1.91–2.25 Å
Li ×2 at 0.8197 0.5637 0.2335; neighbours 4 O at 1.97–2.10 Å
Co ×2 at 0.6884 0.3187 0.5572; neighbours 5 O at 1.95–2.20 Å
Co ×2 at 0.7626 0.8075 0.9104; neighbours 4 O at 1.94–1.99 Å
P ×2 at 0.7589 0.7150 0.5769; neighbours 4 O at 1.53–1.55 Å
P ×2 at 0.7609 0.2067 0.8889; neighbours 4 O at 1.52–1.55 Å
O ×2 at 0.9406 0.8243 0.4875; neighbours 1 P at 1.54 Å, 2 Li at 1.95–2.25 Å, 1 Co at 2.01 Å
O ×2 at 0.9880 0.7165 0.0885; neighbours 1 P at 1.55 Å, 1 Li at 1.97 Å, 1 Co at 1.98 Å
O ×2 at 0.8810 0.6494 0.7324; neighbours 1 P at 1.53 Å, 1 Co at 1.99 Å, 1 Li at 2.02 Å
O ×2 at 0.7358 0.5586 0.4741; neighbours 1 P at 1.55 Å, 2 Co at 2.02–2.20 Å, 1 Li at 2.10 Å
O ×2 at 0.8529 0.0243 0.8133; neighbours 1 P at 1.55 Å, 1 Li at 1.94 Å, 1 Co at 1.97 Å
O ×2 at 0.5754 0.3305 0.7769; neighbours 1 P at 1.54 Å, 1 Co at 1.95 Å, 1 Li at 2.02 Å
O ×2 at 0.6142 0.1855 0.0439; neighbours 1 P at 1.52 Å, 1 Co at 1.94 Å
O ×2 at 0.4705 0.8208 0.5948; neighbours 1 P at 1.53 Å, 1 Li at 1.91 Å, 1 Co at 2.03 Å
Volume 83.0 Å³ per formula unit, formation energy −366 kcal/mol